Polymorphs of K3NaMgCr2O8 (computed, ±10 kJ/mol)

A) C2, 236.4 Å³ per formula unit, relative energy 81.9 kJ/mol; a = 9.776 Å, b = 6.427 Å, c = 7.527 Å, β = 90.1 °
   K: 8 to 10 O at 2.57–3.46 Å
   Na: 6 O at 2.28–2.67 Å
   Mg: 4 O at 1.97 Å
   Cr: 4 O at 1.65–1.79 Å
   O: 1 Cr at 1.65–1.79 Å, 0 to 1 Mg at 1.97 Å, 0 to 1 Na at 2.28–2.67 Å, 3 to 4 K at 2.57–3.46 Å

B) P1, 220.8 Å³ per formula unit, relative energy 0.0 kJ/mol; a = 5.301 Å, b = 5.811 Å, c = 7.643 Å, α = 108.7 °, β = 92.0 °, γ = 96.7 °
   K: 8 to 9 O at 2.61–3.54 Å
   Na: 5 O at 2.45–2.55 Å
   Mg: 6 O at 2.04–2.17 Å
   Cr: 4 O at 1.67–1.76 Å
   O: 1 Cr at 1.67–1.76 Å, 0 to 1 Mg at 2.04–2.17 Å, 0 to 1 Na at 2.45–2.55 Å, 1 to 5 K at 2.61–3.54 Å

Polymorphs of K3NaMgRu2O8

A) P1, 231.0 Å³ per formula unit, relative energy 9.2 kJ/mol
   K: 9 O at 2.65–3.43 Å
   Na: 6 O at 2.41–3.02 Å
   Mg: 6 O at 2.02–2.26 Å
   Ru: 4 O at 1.75–1.90 Å
   O: 1 Ru at 1.75–1.90 Å, 0 to 1 Mg at 2.02–2.26 Å, 0 to 1 Na at 2.41–3.02 Å, 1 to 5 K at 2.65–3.43 Å

B) P1, 235.1 Å³ per formula unit, relative energy 0.0 kJ/mol
   K: 7 to 8 O at 2.53–3.45 Å
   Na: 5 O at 2.27–2.40 Å
   Mg: 5 O at 2.02–2.09 Å
   Ru: 4 to 5 O at 1.74–2.20 Å
   O: 1 to 2 Ru at 1.74–2.20 Å, 0 to 1 Mg at 2.02–2.09 Å, 2 to 4 K at 2.53–3.45 Å, 0 to 1 Na at 2.27–2.40 Å

Polymorphs of K3NaSe2O8 (±2 kcal/mol)

A) P-3m1, 216.6 Å³ per formula unit, relative energy 0.5 kcal/mol; a = 5.801 Å, c = 7.431 Å
   K (0.000, 0.000, 0.500): 12 O at 2.88–3.35 Å
   K (0.667, 0.333, 0.162): 10 O at 2.54–3.09 Å
   Na (0.000, 0.000, 0.000): 6 O at 2.35 Å
   Se (0.667, 0.333, 0.721): 4 O at 1.62–1.64 Å
   O (0.362, 0.181, 0.801): 1 Se at 1.64 Å, 1 Na at 2.35 Å, 4 K at 2.88–3.09 Å
   O (0.333, 0.667, 0.497): 1 Se at 1.62 Å, 4 K at 2.54–3.35 Å

B) C2/c, 217.8 Å³ per formula unit, relative energy 0.0 kcal/mol; a = 10.031 Å, b = 5.825 Å, c = 14.907 Å, β = 90.2 °
   K (0.500, 0.447, 0.250): 10 O at 2.75–3.35 Å
   K (0.672, 0.977, 0.413): 9 O at 2.57–3.06 Å
   Na (0.500, 0.500, 0.000): 6 O at 2.34–2.40 Å
   Se (0.663, 0.983, 0.137): 4 O at 1.62–1.65 Å
   O (0.813, 0.963, 0.093): 1 Se at 1.64 Å, 1 Na at 2.35 Å, 4 K at 2.84–3.06 Å
   O (0.583, 0.743, 0.118): 1 Se at 1.64 Å, 1 Na at 2.40 Å, 3 K at 2.75–2.94 Å
   O (0.585, 0.191, 0.083): 1 Se at 1.65 Å, 1 Na at 2.34 Å, 4 K at 2.87–3.02 Å
   O (0.671, 0.954, 0.742): 1 Se at 1.62 Å, 3 K at 2.57–3.35 Å

Polymorphs of K3Nb3B2O12 (±7 meV/atom)

A) Pmc2_1, 262.3 Å³ per formula unit, relative energy 0 meV/atom; a = 15.149 Å, b = 3.962 Å, c = 17.478 Å
   K: 13 O at 2.71–3.25 Å
   Nb: 6 O at 1.81–2.16 Å
   B: 3 O at 1.36 Å
   O: 0 to 1 B at 1.36 Å, 1 to 2 Nb at 1.81–2.16 Å, 2 to 4 K at 2.71–3.25 Å

B) P31m, 262.4 Å³ per formula unit, relative energy 0 meV/atom; a = 8.746 Å, c = 3.961 Å
   K: 13 O at 2.73–3.21 Å
   Nb: 6 O at 1.82–2.15 Å
   B: 3 O at 1.36 Å
   O: 0 to 1 B at 1.36 Å, 1 to 2 Nb at 1.82–2.15 Å, 2 to 4 K at 2.73–3.21 Å